# Crystal structures (computed, from a machine-learned potential, ±5 kJ/mol per atom)

### Er3Ga5O12
Space group Ia-3d (No. 230), 160 atoms in the conventional cell
Cell: a = 12.205 Å
Er ×24 at 0.5000 0.7500 0.1250
Ga ×24 at 0.0000 0.2500 0.8750
Ga ×16 at 0.7500 0.7500 0.7500
O ×96 at 0.5999 0.6937 0.7773
Volume 227.2 Å³ per formula unit, formation energy -5745 kJ/mol
Same arrangement of atoms: Eu3Fe5O12, Gd3Al5O12, Nd3Ga5O12, Lu3Ga5O12

### Fe7VN4
Space group P1 (No. 1), 96 atoms in the conventional cell
Cell: a = 9.746 Å, b = 9.996 Å, c = 10.115 Å, α = 88.59 °, β = 89.13 °, γ = 87.41 °
V: neighbours 4 N at 1.85–2.03 Å, 4 to 7 Fe at 2.46–2.77 Å
Fe: neighbours 2 to 4 N at 1.84–2.51 Å, 0 to 6 Fe at 2.35–2.67 Å, 0 to 2 V at 2.46–2.77 Å
N: neighbours 1 V at 1.85–2.03 Å, 4 to 6 Fe at 1.84–2.51 Å
Volume 123.0 Å³ per formula unit, formation energy -5 kJ/mol

### YErCd2
Space group Fm-3m (No. 225), 16 atoms in the conventional cell
Cell: a = 7.374 Å
Y ×4 at 0.0000 0.5000 0.5000
Er ×4 at 0.5000 0.0000 0.0000
Cd ×8 at 0.7500 0.2500 0.2500
Volume 100.2 Å³ per formula unit, formation energy -141 kJ/mol
Same arrangement of atoms: SrCaHg2, NaNdTl2, Mg2DyLu, Be2TiPt

### LiCa3
Space group I4/mmm (No. 139), 8 atoms in the conventional cell
Cell: a = 5.299 Å, c = 10.986 Å
Li ×2 at 0.0000 0.0000 0.0000
Ca ×4 at 0.0000 0.5000 0.2500
Ca ×2 at 0.0000 0.0000 0.5000
Volume 154.2 Å³ per formula unit, formation energy 26 kJ/mol
Same arrangement of atoms: Be3Si

### FeOF
Space group P2_1 (No. 4), 18 atoms in the conventional cell
Cell: a = 4.632 Å, b = 4.645 Å, c = 9.012 Å, β = 90.06 °
Fe ×2 at 0.2129 0.9610 0.0834
Fe ×2 at 0.2799 0.0264 0.7505
Fe ×2 at 0.2973 0.0076 0.4161
O ×2 at 0.4440 0.8196 0.5861
O ×2 at 0.4355 0.8117 0.2468
O ×2 at 0.9343 0.6731 0.0832
F ×2 at 0.4583 0.7873 0.9171
F ×2 at 0.9471 0.7150 0.4185
F ×2 at 0.9604 0.6983 0.7482
Volume 32.3 Å³ per formula unit, formation energy -604 kJ/mol

### Na7In2Ga2SiP5O24
Space group P1 (No. 1), 123 atoms in the conventional cell
Cell: a = 8.813 Å, b = 8.824 Å, c = 21.641 Å, α = 89.56 °, β = 89.78 °, γ = 60.09 °
Na: neighbours 6 to 8 O at 2.27–3.04 Å
In: neighbours 6 O at 2.03–2.25 Å
Ga: neighbours 6 O at 1.87–2.10 Å
Si: neighbours 4 O at 1.61–1.63 Å
P: neighbours 4 O at 1.51–1.56 Å
O: neighbours 0 to 1 P at 1.51–1.56 Å, 0 to 1 Ga at 1.87–2.10 Å, 1 to 4 Na at 2.27–3.04 Å, 0 to 1 In at 2.03–2.25 Å, 0 to 1 Si at 1.61–1.63 Å
Volume 486.2 Å³ per formula unit, formation energy -9862 kJ/mol


### SnO2
Space group P1 (No. 1), 102 atoms in the conventional cell
Cell: a = 10.379 Å, b = 11.125 Å, c = 11.592 Å, α = 91.48 °, β = 91.78 °, γ = 90.12 °
Sn: neighbours 3 to 8 O at 1.88–2.93 Å
O: neighbours 2 to 4 Sn at 1.88–2.93 Å, 0 to 1 O at 1.48–1.53 Å
Volume 39.3 Å³ per formula unit, formation energy -446 kJ/mol

---

### Ti2Sb
Space group I4/mmm (No. 139), 12 atoms in the conventional cell
Cell: a = 3.916 Å, c = 14.643 Å
Ti ×4 at 0.5000 0.5000 0.6712; neighbours 5 Sb at 2.77–2.81 Å, 12 Ti at 3.18–3.92 Å
Ti ×4 at 0.5000 0.0000 0.5000; neighbours 12 Ti at 2.77–3.92 Å, 4 Sb at 2.83 Å
Sb ×4 at 0.5000 0.5000 0.8604; neighbours 9 Ti at 2.77–2.83 Å
Volume 56.1 Å³ per formula unit, formation energy -167 kJ/mol

---

### Tb3Ag4Sn4
Space group Immm (No. 71), 22 atoms in the conventional cell
Cell: a = 4.529 Å, b = 7.265 Å, c = 15.079 Å
Tb ×4 at 0.5000 0.0000 0.3719; neighbours 6 Ag at 3.23–3.35 Å, 8 Sn at 3.28–3.86 Å, 5 Tb at 3.86–4.53 Å
Tb ×2 at 0.5000 0.5000 0.5000; neighbours 6 Sn at 3.17–3.24 Å, 8 Ag at 3.72 Å, 6 Tb at 4.11–4.53 Å
Ag ×8 at 0.0000 0.3031 0.3286; neighbours 4 Sn at 2.70–2.79 Å, 3 Ag at 2.86–3.37 Å, 5 Tb at 3.23–3.72 Å
Sn ×4 at 0.0000 0.0000 0.2150; neighbours 6 Ag at 2.76–2.79 Å, 5 Tb at 3.24–3.86 Å
Sn ×4 at 0.0000 0.1955 0.5000; neighbours 2 Ag at 2.70 Å, 1 Sn at 2.84 Å, 6 Tb at 3.17–3.30 Å
Volume 248.0 Å³ per formula unit, formation energy -628 kJ/mol